# Crystal structures (calculated, ±0.05 eV/atom)

### SrB6
Space group Pm-3m (No. 221), 7 atoms in the conventional cell
Cell: a = 4.180 Å
Sr ×1 at 0.5000 0.5000 0.5000; neighbours 24 B at 3.08 Å, 6 Sr at 4.18 Å
B ×6 at 0.7033 0.0000 0.0000; neighbours 5 B at 1.70–1.75 Å, 4 Sr at 3.08 Å
Volume 73.0 Å³ per formula unit, formation energy -0.494 eV/atom

---

### Bi2N2O9
Space group P2_1 (No. 4), 156 atoms in the conventional cell
Cell: a = 9.237 Å, b = 13.234 Å, c = 17.158 Å, β = 94.51 °
Bi: neighbours 6 to 9 O at 2.13–2.92 Å
N: neighbours 3 O at 1.23–1.28 Å
O: neighbours 0 to 3 Bi at 2.13–2.92 Å, 0 to 2 O at 1.28–1.44 Å, 0 to 1 N at 1.23–1.28 Å
Volume 174.2 Å³ per formula unit, formation energy -0.490 eV/atom

---

### Ag14MgPb6O18
Space group P1 (No. 1), 39 atoms in the conventional cell
Cell: a = 8.638 Å, b = 8.875 Å, c = 8.950 Å, α = 69.53 °, β = 72.35 °, γ = 69.55 °
Mg ×1 at 0.9616 0.2453 0.5743; neighbours 3 O at 1.91–1.94 Å
Ag ×1 at 0.8523 0.3580 0.8584; neighbours 2 O at 2.05–2.08 Å
Ag ×1 at 0.6957 0.1418 0.1391; neighbours 3 O at 2.20–2.56 Å
Ag ×1 at 0.2752 0.1568 0.6419; neighbours 3 O at 2.20–2.39 Å
Ag ×1 at 0.8808 0.6702 0.4607; neighbours 3 O at 2.14–2.67 Å
Ag ×1 at 0.0931 0.0822 0.0688; neighbours 3 O at 2.24–2.33 Å
Ag ×1 at 0.2817 0.2579 0.2505; neighbours 4 O at 2.27–2.54 Å
Ag ×1 at 0.3690 0.4478 0.4234; neighbours 3 O at 2.18–2.33 Å
Ag ×1 at 0.5999 0.5263 0.6082; neighbours 3 O at 2.21–2.35 Å
Ag ×1 at 0.7362 0.7913 0.7556; neighbours 3 O at 2.20–2.31 Å
Ag ×1 at 0.9067 0.9172 0.9458; neighbours 3 O at 2.21–2.39 Å
Ag ×1 at 0.4994 0.4941 0.0245; neighbours 2 O at 2.11 Å
Ag ×1 at 0.3219 0.8221 0.8450; neighbours 2 O at 2.07–2.09 Å
Ag ×1 at 0.1549 0.6733 0.1744; neighbours 2 O at 2.11 Å
Ag ×1 at 0.5418 0.9010 0.5080; neighbours 2 O at 2.15–2.20 Å
Pb ×1 at 0.7380 0.1601 0.4664; neighbours 4 O at 2.14–2.96 Å
Pb ×1 at 0.5132 0.1616 0.8469; neighbours 5 O at 2.19–2.65 Å
Pb ×1 at 0.8458 0.5020 0.1753; neighbours 6 O at 2.13–2.22 Å
Pb ×1 at 0.1654 0.5108 0.8374; neighbours 6 O at 2.14–2.25 Å
Pb ×1 at 0.4959 0.8141 0.1784; neighbours 6 O at 2.15–2.23 Å
Pb ×1 at 0.1587 0.8390 0.5032; neighbours 6 O at 2.13–2.23 Å
O ×1 at 0.8294 0.1730 0.7866; neighbours 1 Mg at 1.92 Å, 2 Ag at 2.05–2.21 Å, 1 Pb at 2.65 Å
O ×1 at 0.5068 0.1729 0.4145; neighbours 1 Pb at 2.14 Å, 5 Ag at 2.20–2.56 Å
O ×1 at 0.8926 0.5510 0.9096; neighbours 2 Ag at 2.08–2.31 Å, 2 Pb at 2.18–2.20 Å
O ×1 at 0.8602 0.2458 0.2077; neighbours 2 Pb at 2.15–2.21 Å, 2 Ag at 2.26–2.33 Å
O ×1 at 0.2218 0.2510 0.8539; neighbours 2 Pb at 2.14–2.35 Å, 2 Ag at 2.20–2.24 Å
O ×1 at 0.1508 0.0862 0.4866; neighbours 1 Mg at 1.91 Å, 1 Pb at 2.13 Å, 2 Ag at 2.34–2.36 Å
O ×1 at 0.4849 0.0743 0.1127; neighbours 2 Pb at 2.15–2.19 Å, 2 Ag at 2.20–2.31 Å
O ×1 at 0.8513 0.4516 0.4331; neighbours 1 Mg at 1.94 Å, 2 Ag at 2.15–2.29 Å, 2 Pb at 2.20–2.96 Å
O ×1 at 0.4307 0.4453 0.8430; neighbours 2 Ag at 2.11–2.21 Å, 2 Pb at 2.17–2.36 Å
O ×1 at 0.8901 0.8874 0.5066; neighbours 2 Ag at 2.14–2.26 Å, 2 Pb at 2.20–2.27 Å
O ×1 at 0.5697 0.5473 0.2036; neighbours 2 Ag at 2.12–2.33 Å, 2 Pb at 2.17–2.22 Å
O ×1 at 0.4969 0.8723 0.9215; neighbours 2 Ag at 2.07–2.20 Å, 2 Pb at 2.17–2.46 Å
O ×1 at 0.1585 0.5787 0.5797; neighbours 2 Pb at 2.17–2.18 Å, 2 Ag at 2.18–2.67 Å
O ×1 at 0.7680 0.7612 0.1617; neighbours 2 Pb at 2.13–2.20 Å, 1 Ag at 2.23 Å
O ×1 at 0.1389 0.7775 0.7710; neighbours 2 Ag at 2.09–2.39 Å, 2 Pb at 2.17–2.23 Å
O ×1 at 0.4335 0.7546 0.4426; neighbours 2 Ag at 2.15–2.35 Å, 2 Pb at 2.17 Å
O ×1 at 0.1141 0.4869 0.1059; neighbours 2 Ag at 2.12–2.27 Å, 2 Pb at 2.18–2.25 Å
O ×1 at 0.2171 0.8486 0.2397; neighbours 2 Ag at 2.11–2.24 Å, 2 Pb at 2.23 Å
Volume 589.4 Å³ per formula unit, formation energy -0.579 eV/atom

# Crystal structures (±0.7 kcal/mol per atom)

### Li3Al2FeO6
Space group C2/m (No. 12), 24 atoms in the conventional cell
Cell: a = 4.924 Å, b = 8.529 Å, c = 5.012 Å, β = 109.14 °
Li ×2 at 0.0000 0.5000 0.0000; neighbours 6 O at 2.05–2.14 Å
Li ×4 at 0.0000 0.1688 0.0000; neighbours 6 O at 2.05–2.15 Å
Al ×4 at 0.0000 0.3333 0.5000; neighbours 6 O at 1.91 Å
Fe ×2 at 0.5000 0.5000 0.5000; neighbours 6 O at 2.00 Å
O ×4 at 0.2744 0.0000 0.2794; neighbours 2 Al at 1.92 Å, 1 Fe at 2.01 Å, 3 Li at 2.05–2.15 Å
O ×8 at 0.7470 0.3262 0.7190; neighbours 2 Al at 1.91 Å, 1 Fe at 2.00 Å, 3 Li at 2.05–2.14 Å
Volume 99.4 Å³ per formula unit, formation energy -751 kcal/mol

---

### MgCuPtO2
Space group I4mm (No. 107), 10 atoms in the conventional cell
Cell: a = 2.911 Å, c = 12.848 Å
Mg ×2 at 0.0000 0.0000 0.7711; neighbours 5 O at 2.07 Å
Cu ×2 at 0.5000 0.5000 0.9541; neighbours 4 O at 2.08 Å
Pt ×2 at 0.0000 0.0000 0.0943; neighbours 2 O at 2.07–2.09 Å
O ×2 at 0.0000 0.0000 0.9320; neighbours 1 Mg at 2.07 Å, 4 Cu at 2.08 Å, 1 Pt at 2.09 Å
O ×2 at 0.5000 0.5000 0.7554; neighbours 4 Mg at 2.07 Å, 1 Pt at 2.07 Å
Volume 54.4 Å³ per formula unit, formation energy -146 kcal/mol

---

### Bi4O9
Space group P2/m (No. 10), 26 atoms in the conventional cell
Cell: a = 9.866 Å, b = 3.989 Å, c = 10.591 Å, β = 101.15 °
Bi ×2 at 0.0131 0.5000 0.6678; neighbours 6 O at 2.04–2.31 Å
Bi ×2 at 0.6673 0.5000 0.5438; neighbours 6 O at 2.02–2.19 Å
Bi ×2 at 0.1671 0.5000 0.0737; neighbours 6 O at 2.03–2.19 Å
Bi ×2 at 0.5664 0.5000 0.1671; neighbours 5 O at 2.06–2.36 Å
O ×2 at 0.8082 0.5000 0.7226; neighbours 3 Bi at 2.12–2.21 Å
O ×2 at 0.7935 0.0000 0.9137; neighbours 2 Bi at 2.03 Å
O ×2 at 0.9439 0.0000 0.3085; neighbours 2 Bi at 2.04 Å
O ×2 at 0.6179 0.0000 0.1882; neighbours 2 Bi at 2.06 Å
O ×2 at 0.6814 0.0000 0.5209; neighbours 2 Bi at 2.02 Å
O ×2 at 0.4920 0.5000 0.6318; neighbours 3 Bi at 2.12–2.31 Å
O ×2 at 0.3759 0.5000 0.0394; neighbours 3 Bi at 2.09–2.36 Å
O ×2 at 0.1365 0.5000 0.5104; neighbours 3 Bi at 2.12–2.25 Å
O ×2 at 0.0435 0.5000 0.8895; neighbours 3 Bi at 2.09–2.31 Å
Volume 204.5 Å³ per formula unit, formation energy -197 kcal/mol

---

### RuGe2C4Cl6O4
Space group P2_1 (No. 4), 68 atoms in the conventional cell
Cell: a = 9.574 Å, b = 12.294 Å, c = 12.651 Å, β = 90.98 °
Ge ×2 at 0.5685 0.4780 0.1461; neighbours 3 Cl at 2.15 Å, 1 Ru at 2.48 Å
Ge ×2 at 0.9952 0.1802 0.1468; neighbours 3 Cl at 2.15–2.18 Å, 1 Ru at 2.48 Å
Ge ×2 at 0.5265 0.7028 0.3184; neighbours 3 Cl at 2.15–2.18 Å, 1 Ru at 2.49 Å
Ge ×2 at 0.9874 0.0147 0.3704; neighbours 3 Cl at 2.16 Å, 1 Ru at 2.47 Å
Ru ×2 at 0.9512 0.9843 0.1787; neighbours 4 C at 1.98–1.99 Å, 2 Ge at 2.47 Å
Ru ×2 at 0.4519 0.0023 0.6603; neighbours 4 C at 1.98–1.99 Å, 2 Ge at 2.48 Å
C ×2 at 0.2459 0.5253 0.8006; neighbours 1 O at 1.13 Å, 1 Ru at 1.98 Å
C ×2 at 0.2478 0.0259 0.6559; neighbours 1 O at 1.13 Å, 1 Ru at 1.98 Å
C ×2 at 0.0732 0.4687 0.9773; neighbours 1 O at 1.13 Å, 1 Ru at 1.99 Å
C ×2 at 0.1556 0.9629 0.1725; neighbours 1 O at 1.13 Å, 1 Ru at 1.98 Å
C ×2 at 0.4344 0.8425 0.6457; neighbours 1 O at 1.13 Å, 1 Ru at 1.98 Å
C ×2 at 0.0784 0.3280 0.7899; neighbours 1 O at 1.13 Å, 1 Ru at 1.98 Å
C ×2 at 0.3440 0.4911 0.3146; neighbours 1 O at 1.13 Å, 1 Ru at 1.98 Å
C ×2 at 0.5298 0.5231 0.4950; neighbours 1 O at 1.13 Å, 1 Ru at 1.99 Å
Cl ×2 at 0.0309 0.8706 0.4628; neighbours 1 Ge at 2.16 Å
Cl ×2 at 0.4314 0.2810 0.8298; neighbours 1 Ge at 2.15 Å
Cl ×2 at 0.7903 0.7305 0.8637; neighbours 1 Ge at 2.15 Å
Cl ×2 at 0.5590 0.3114 0.0943; neighbours 1 Ge at 2.15 Å
Cl ×2 at 0.5941 0.0540 0.9485; neighbours 1 Ge at 2.16 Å
Cl ×2 at 0.6769 0.2652 0.6417; neighbours 1 Ge at 2.16 Å
Cl ×2 at 0.8372 0.6196 0.5934; neighbours 1 Ge at 2.16 Å
Cl ×2 at 0.7598 0.5388 0.0805; neighbours 1 Ge at 2.16 Å
Cl ×2 at 0.1796 0.5892 0.5433; neighbours 1 Ge at 2.16 Å
Cl ×2 at 0.3366 0.2937 0.5745; neighbours 1 Ge at 2.18 Å
Cl ×2 at 0.0968 0.7334 0.0032; neighbours 1 Ge at 2.18 Å
Cl ×2 at 0.0926 0.7942 0.7431; neighbours 1 Ge at 2.16 Å
O ×2 at 0.7276 0.4518 0.8289; neighbours 1 C at 1.13 Å
O ×2 at 0.7716 0.9837 0.7025; neighbours 1 C at 1.13 Å
O ×2 at 0.0859 0.4624 0.0658; neighbours 1 C at 1.13 Å
O ×2 at 0.9104 0.7389 0.2292; neighbours 1 C at 1.13 Å
O ×2 at 0.6434 0.0524 0.2131; neighbours 1 C at 1.13 Å
O ×2 at 0.4803 0.0320 0.4168; neighbours 1 C at 1.13 Å
O ×2 at 0.1317 0.0408 0.6559; neighbours 1 C at 1.13 Å
O ×2 at 0.5731 0.2514 0.3635; neighbours 1 C at 1.13 Å
Volume 372.2 Å³ per formula unit, formation energy -376 kcal/mol